# Relaxed crystal structures (computed, machine-learned potential, ±0.05 eV per atom)

### KFe2Se3
Space group Cmcm (No. 63), 24 atoms in the conventional cell
Cell: a = 9.336 Å, b = 11.483 Å, c = 5.561 Å
K ×4 at 0.0000 0.1646 0.2500; neighbours 10 Se at 3.46–3.83 Å
Fe ×8 at 0.6508 0.0000 0.5000; neighbours 4 Se at 2.34–2.43 Å
Se ×4 at 0.0000 0.6233 0.2500; neighbours 4 Fe at 2.43 Å, 2 K at 3.70 Å
Se ×8 at 0.7867 0.8794 0.2500; neighbours 2 Fe at 2.34 Å, 4 K at 3.46–3.83 Å
Volume 149.0 Å³ per formula unit, formation energy -3.91 eV per formula unit

### K7Fe4Te8
Space group P4_2/nmc (No. 137), 38 atoms in the conventional cell, origin choice 2
Cell: a = 12.159 Å, c = 8.653 Å
K ×2 at 0.2500 0.7500 0.7500; neighbours 8 Te at 3.58–3.84 Å, 4 Fe at 3.59 Å, 4 K at 4.16 Å
K ×4 at 0.7500 0.7500 0.7035; neighbours 4 Te at 3.42–3.44 Å, 6 K at 4.32 Å
K ×8 at 0.0079 0.9921 0.7500; neighbours 8 Te at 3.45–4.15 Å, 2 Fe at 3.73 Å, 5 K at 4.16–4.34 Å
Fe ×8 at 0.7500 0.1349 0.6327; neighbours 4 Te at 2.55–2.66 Å, 3 Fe at 2.80–2.84 Å, 3 K at 3.59–3.73 Å
Te ×8 at 0.7500 0.0688 0.9237; neighbours 3 Fe at 2.64 Å, 5 K at 3.58–4.15 Å
Te ×8 at 0.7500 0.5311 0.4517; neighbours 1 Fe at 2.55 Å, 7 K at 3.42–4.07 Å
Volume 639.6 Å³ per formula unit, formation energy -14.34 eV per formula unit

### KFe2Te2
Space group I4/mmm (No. 139), 10 atoms in the conventional cell
Cell: a = 3.989 Å, c = 15.583 Å
K ×2 at 0.5000 0.5000 0.5000; neighbours 8 Te at 3.54 Å, 4 K at 3.99 Å
Fe ×4 at 0.0000 0.5000 0.2500; neighbours 4 Te at 2.66 Å, 4 Fe at 2.82 Å
Te ×4 at 0.5000 0.5000 0.1370; neighbours 4 Fe at 2.66 Å, 4 K at 3.54 Å
Volume 124.0 Å³ per formula unit, formation energy -1.92 eV per formula unit

### K7Fe4Te8
Space group Pbcn (No. 60), 76 atoms in the conventional cell
Cell: a = 17.230 Å, b = 8.685 Å, c = 17.089 Å
K ×8 at 0.5111 0.7585 0.5111; neighbours 6 Te at 3.39–3.95 Å, 2 Fe at 3.57–4.00 Å, 5 K at 4.09–4.52 Å
K ×8 at 0.7413 0.8364 0.7466; neighbours 6 Te at 3.43–3.80 Å, 2 Fe at 3.61–3.93 Å, 5 K at 4.18–4.51 Å
K ×8 at 0.7682 0.8062 0.5003; neighbours 6 Te at 3.46–4.15 Å, 6 K at 4.23–4.51 Å
K ×4 at 0.5000 0.7837 0.7500; neighbours 4 Fe at 3.56–3.62 Å, 8 Te at 3.61–3.80 Å, 4 K at 4.09–4.18 Å
Fe ×8 at 0.9421 0.9048 0.6966; neighbours 4 Te at 2.57–2.68 Å, 3 Fe at 2.70–2.89 Å, 3 K at 3.56–4.00 Å
Fe ×8 at 0.9421 0.6652 0.8117; neighbours 4 Te at 2.56–2.66 Å, 3 Fe at 2.86–2.90 Å, 3 K at 3.57–3.93 Å
Te ×8 at 0.9074 0.6153 0.6633; neighbours 3 Fe at 2.64–2.66 Å, 5 K at 3.61–4.03 Å
Te ×8 at 0.9128 0.9551 0.8484; neighbours 3 Fe at 2.64–2.68 Å, 5 K at 3.58–4.15 Å
Te ×8 at 0.6495 0.5857 0.6212; neighbours 1 Fe at 2.57 Å, 6 K at 3.39–3.80 Å
Te ×8 at 0.6322 0.9764 0.8988; neighbours 1 Fe at 2.56 Å, 6 K at 3.43–3.80 Å
Volume 639.3 Å³ per formula unit, formation energy -14.38 eV per formula unit

### LaFe9
Space group I4/mcm (No. 140), 40 atoms in the conventional cell
Cell: a = 8.514 Å, c = 7.596 Å
La ×4 at 0.5000 0.5000 0.2500; neighbours 16 Fe at 2.78–3.25 Å, 2 La at 3.80 Å
Fe ×16 at 0.5834 0.7242 0.5000; neighbours 10 Fe at 2.32–2.88 Å, 2 La at 2.78 Å
Fe ×16 at 0.1550 0.6550 0.1905; neighbours 12 Fe at 2.36–3.00 Å, 2 La at 3.25 Å
Fe ×4 at 0.5000 0.0000 0.0000; neighbours 12 Fe at 2.36–3.00 Å
Volume 137.6 Å³ per formula unit, formation energy 2.53 eV per formula unit

### LiLa2FeO6
Space group R-3 (No. 148), 30 atoms in the conventional cell
Cell: a = 5.425 Å, c = 13.025 Å
Li ×3 at 0.3333 0.6667 0.1667; neighbours 6 O at 2.00 Å
La ×6 at 0.3333 0.6667 0.9170; neighbours 12 O at 2.47–2.96 Å
Fe ×3 at 0.3333 0.6667 0.6667; neighbours 6 O at 1.84 Å
O ×18 at 0.4624 0.0163 0.2524; neighbours 1 Fe at 1.84 Å, 1 Li at 2.00 Å, 4 La at 2.47–2.96 Å
Volume 110.7 Å³ per formula unit, formation energy -27.48 eV per formula unit
Same arrangement of atoms: Ba2BiNbO6, MgLa2MnO6, Ba2PrSbO6, NiLa2MnO6